Crystal structures of K2LiNb6P3O24 (computed, ±6 kcal/mol)

1) P2_1, 525.1 Å³ per formula unit, relative energy 0.0 kcal/mol; a = 8.401 Å, b = 13.213 Å, c = 10.292 Å, β = 113.2 °
   K: 7 O at 2.81–3.47 Å
   Li: 3 O at 1.99 Å
   Nb: 6 O at 1.81–2.26 Å
   P: 4 O at 1.52–1.54 Å
   O: 1 to 2 Nb at 1.81–2.26 Å, 0 to 1 K at 2.81–3.47 Å, 0 to 1 P at 1.52–1.54 Å, 0 to 1 Li at 1.99 Å

2) P1, 524.3 Å³ per formula unit, relative energy 0.6 kcal/mol; a = 8.373 Å, b = 8.375 Å, c = 8.384 Å, α = 104.1 °, β = 104.2 °, γ = 103.7 °
   K: 6 to 9 O at 2.82–3.45 Å
   Li: 3 O at 1.99–2.01 Å
   Nb: 6 O at 1.81–2.25 Å
   P: 4 O at 1.52–1.54 Å
   O: 1 to 2 Nb at 1.81–2.25 Å, 0 to 1 K at 2.82–3.45 Å, 0 to 1 P at 1.52–1.54 Å, 0 to 1 Li at 1.99–2.01 Å

* * *

Crystal structures of K2Na2MgNb2O2F10 (±7 meV/atom)

1) P1, 324.8 Å³ per formula unit, relative energy 0 meV/atom; a = 5.828 Å, b = 6.659 Å, c = 9.058 Å, α = 89.5 °, β = 80.7 °, γ = 69.6 °
   K: 10 F at 2.48–3.29 Å
   Na: 1 to 2 O at 2.26–2.78 Å, 3 to 4 F at 2.25–2.56 Å
   Mg: 6 F at 1.90–2.04 Å
   Nb: 1 O at 1.73 Å, 5 F at 2.01–2.27 Å
   O: 1 Nb at 1.73 Å, 1 to 2 Na at 2.26–2.78 Å
   F: 0 to 1 Mg at 1.90–2.04 Å, 1 Nb at 2.01–2.27 Å, 1 to 3 K at 2.48–3.29 Å, 0 to 1 Na at 2.25–2.56 Å

2) P-4m2, 312.8 Å³ per formula unit, relative energy 142 meV/atom; a = 6.011 Å, c = 8.657 Å
   K: 12 F at 2.81–3.01 Å
   Na: 5 F at 2.31–2.35 Å, 1 O at 2.49 Å
   Nb: 1 O at 1.73 Å, 5 F at 1.96–2.13 Å
   O: 1 Nb at 1.73 Å, 1 Na at 2.49 Å
   F: 1 Nb at 1.96–2.13 Å, 1 Na at 2.31–2.35 Å, 2 to 4 K at 2.81–3.01 Å

* * *

Crystal structures of K3Nb7O19 (±4 kcal/mol)

A) P-1, 423.8 Å³ per formula unit, energy above the lowest 0.0 kcal/mol
   K: 10 to 11 O at 2.65–3.44 Å
   Nb: 6 O at 1.79–2.29 Å
   O: 2 to 4 Nb at 1.79–2.29 Å, 0 to 3 K at 2.65–3.44 Å
B) P-1, 423.9 Å³ per formula unit, energy above the lowest 0.4 kcal/mol
   K: 10 to 11 O at 2.66–3.34 Å
   Nb: 6 O at 1.80–2.28 Å
   O: 2 to 4 Nb at 1.80–2.28 Å, 0 to 3 K at 2.66–3.34 Å

* * *

Crystal structures of K2NaNbO2F4 (±7 meV/atom)

a) P-1, 148.2 Å³ per formula unit, energy above the lowest 0 meV/atom; a = 5.952 Å, b = 5.958 Å, c = 8.359 Å, α = 90.1 °, β = 90.1 °, γ = 91.0 °
   K: 8 F at 2.73–3.26 Å, 4 O at 2.78–3.22 Å
   Na: 4 F at 2.23 Å, 2 O at 2.36–2.39 Å
   Nb: 2 O at 1.85 Å, 4 F at 2.00 Å
   O: 1 Nb at 1.85 Å, 1 Na at 2.36–2.39 Å, 4 K at 2.78–3.22 Å
   F: 1 Nb at 2.00 Å, 1 Na at 2.23 Å, 4 K at 2.73–3.26 Å

b) I4/mmm, 148.8 Å³ per formula unit, energy above the lowest 5 meV/atom; a = 5.955 Å, c = 8.390 Å
   K: 8 F at 2.97 Å, 4 O at 2.99 Å
   Na: 4 F at 2.22 Å, 2 O at 2.34 Å
   Nb: 2 O at 1.85 Å, 4 F at 1.99 Å
   O: 1 Nb at 1.85 Å, 1 Na at 2.34 Å, 4 K at 2.99 Å
   F: 1 Nb at 1.99 Å, 1 Na at 2.22 Å, 4 K at 2.97 Å

c) P4_2/mnm, 148.6 Å³ per formula unit, energy above the lowest 3 meV/atom; a = 5.948 Å, c = 8.401 Å
   K: 8 F at 2.97 Å, 4 O at 2.98 Å
   Na: 4 F at 2.21 Å, 2 O at 2.35 Å
   Nb: 2 O at 1.86 Å, 4 F at 1.99 Å
   O: 1 Nb at 1.86 Å, 1 Na at 2.35 Å, 4 K at 2.98 Å
   F: 1 Nb at 1.99 Å, 1 Na at 2.21 Å, 4 K at 2.97 Å

d) P2_1, 148.6 Å³ per formula unit, energy above the lowest 3 meV/atom; a = 5.947 Å, b = 5.948 Å, c = 8.404 Å, β = 90.0 °
   K: 8 F at 2.96–2.99 Å, 4 O at 2.97–3.00 Å
   Na: 4 F at 2.21 Å, 2 O at 2.35 Å
   Nb: 2 O at 1.86 Å, 4 F at 1.99 Å
   O: 1 Nb at 1.86 Å, 1 Na at 2.35 Å, 4 K at 2.97–3.00 Å
   F: 1 Nb at 1.99 Å, 1 Na at 2.21 Å, 4 K at 2.96–2.99 Å

* * *

Crystal structures of KNaNbOF5

A) Pna2_1, 139.8 Å³ per formula unit, relative energy 0 meV/atom; a = 11.834 Å, b = 5.841 Å, c = 8.089 Å
   K: 7 F at 2.63–2.82 Å, 1 O at 2.80 Å
   Na: 5 F at 2.22–2.40 Å, 1 O at 2.34 Å
   Nb: 1 O at 1.73 Å, 5 F at 1.94–2.11 Å
   O: 1 Nb at 1.73 Å, 1 Na at 2.34 Å, 1 K at 2.80 Å
   F: 1 Nb at 1.94–2.11 Å, 1 Na at 2.22–2.40 Å, 1 to 2 K at 2.63–2.82 Å

B) P4/nmm, 147.0 Å³ per formula unit, relative energy 4 meV/atom; a = 5.889 Å, c = 8.475 Å
   K: 12 F at 2.83–2.95 Å
   Na: 5 F at 2.26–2.32 Å, 1 O at 2.29 Å
   Nb: 1 O at 1.72 Å, 5 F at 1.95–2.15 Å
   O: 1 Nb at 1.72 Å, 1 Na at 2.29 Å
   F: 1 Nb at 1.95–2.15 Å, 1 Na at 2.26–2.32 Å, 2 to 4 K at 2.83–2.95 Å

* * *

Crystal structures of KNbO3

a) R3m, 64.3 Å³ per formula unit, energy above the lowest 0 meV/atom
   K: 12 O at 2.74–2.94 Å
   Nb: 6 O at 1.88–2.14 Å
   O: 2 Nb at 1.88–2.14 Å, 4 K at 2.74–2.94 Å
b) Amm2, 64.2 Å³ per formula unit, energy above the lowest 1 meV/atom
   K: 12 O at 2.72–3.00 Å
   Nb: 6 O at 1.86–2.19 Å
   O: 2 Nb at 1.86–2.19 Å, 4 K at 2.77–2.87 Å
   O: 2 Nb at 1.99 Å, 4 K at 2.72–3.00 Å